## Relaxed crystal structures (calculated, ±4 kJ/mol per atom)

### UP2O7
Space group P2_12_12_1 (No. 19), 40 atoms in the conventional cell
Cell: a = 8.552 Å, b = 8.694 Å, c = 8.791 Å
U ×4; neighbours 6 O at 2.23–2.26 Å
P ×4; neighbours 4 O at 1.51–1.59 Å
P ×4; neighbours 4 O at 1.51–1.59 Å
O ×4; neighbours 2 P at 1.59 Å
O ×4; neighbours 1 P at 1.51 Å, 1 U at 2.24 Å
O ×4; neighbours 1 P at 1.51 Å, 1 U at 2.23 Å
O ×4; neighbours 1 P at 1.51 Å, 1 U at 2.26 Å
O ×4; neighbours 1 P at 1.51 Å, 1 U at 2.23 Å
O ×4; neighbours 1 P at 1.51 Å, 1 U at 2.25 Å
O ×4; neighbours 1 P at 1.51 Å, 1 U at 2.23 Å
Volume 163.4 Å³ per formula unit, formation energy −2808 kJ/mol

---

### UP4O12
Space group P-1 (No. 2), 68 atoms in the conventional cell
Cell: a = 8.122 Å, b = 8.676 Å, c = 14.454 Å, α = 78.60 °, β = 74.93 °, γ = 62.37 °
U ×2; neighbours 8 O at 2.30–2.40 Å
U ×2; neighbours 8 O at 2.29–2.38 Å
P ×2; neighbours 4 O at 1.47–1.60 Å
P ×2; neighbours 4 O at 1.47–1.59 Å
P ×2; neighbours 4 O at 1.48–1.59 Å
P ×2; neighbours 4 O at 1.48–1.59 Å
P ×2; neighbours 4 O at 1.48–1.58 Å
P ×2; neighbours 4 O at 1.48–1.59 Å
P ×2; neighbours 4 O at 1.48–1.59 Å
P ×2; neighbours 4 O at 1.48–1.59 Å
O ×2; neighbours 1 P at 1.48 Å, 1 U at 2.31 Å
O ×2; neighbours 2 P at 1.59 Å
O ×2; neighbours 1 P at 1.48 Å, 1 U at 2.33 Å
O ×2; neighbours 2 P at 1.58 Å
O ×2; neighbours 1 P at 1.48 Å, 1 U at 2.35 Å
O ×2; neighbours 2 P at 1.59 Å
O ×2; neighbours 2 P at 1.58 Å
O ×2; neighbours 2 P at 1.59 Å
O ×2; neighbours 1 P at 1.48 Å, 1 U at 2.36 Å
O ×2; neighbours 1 P at 1.49 Å, 1 U at 2.37 Å
O ×2; neighbours 1 P at 1.48 Å, 1 U at 2.33 Å
O ×2; neighbours 1 P at 1.49 Å, 1 U at 2.32 Å
O ×2; neighbours 1 P at 1.48 Å, 1 U at 2.40 Å
O ×2; neighbours 1 P at 1.48 Å, 1 U at 2.38 Å
O ×2; neighbours 1 P at 1.48 Å, 1 U at 2.35 Å
O ×2; neighbours 1 P at 1.47 Å, 1 U at 2.36 Å
O ×2; neighbours 1 P at 1.48 Å, 1 U at 2.29 Å
O ×2; neighbours 1 P at 1.49 Å, 1 U at 2.30 Å
O ×2; neighbours 1 P at 1.48 Å, 1 U at 2.34 Å
O ×2; neighbours 2 P at 1.58 Å
O ×2; neighbours 2 P at 1.58 Å
O ×2; neighbours 2 P at 1.58 Å
O ×2; neighbours 1 P at 1.48 Å, 1 U at 2.33 Å
O ×2; neighbours 1 P at 1.47 Å, 1 U at 2.38 Å
Volume 216.9 Å³ per formula unit, formation energy −4449 kJ/mol